Crystal structures of MgYTl (computed, machine-learned potential, ±7 meV/atom)

1) F-43m, 89.8 Å³ per formula unit, energy above the lowest 709 meV/atom
   Y: 4 Mg at 3.08 Å, 4 Tl at 3.08 Å
   Mg: 4 Y at 3.08 Å, 6 Tl at 3.55 Å
   Tl: 4 Y at 3.08 Å, 6 Mg at 3.55 Å
2) P-62m, 73.8 Å³ per formula unit, energy above the lowest 0 meV/atom
   Y: 5 Tl at 3.19 Å, 6 Mg at 3.35–3.60 Å, 6 Y at 3.85–4.58 Å
   Mg: 4 Tl at 2.88–2.93 Å, 2 Mg at 3.16 Å, 6 Y at 3.35–3.60 Å
   Tl: 3 Mg at 2.88 Å, 6 Y at 3.19 Å
   Tl: 6 Mg at 2.93 Å, 3 Y at 3.20 Å